Relaxed crystal structures (calculated, ±0.7 kcal/mol per atom)

TlSbF6
Space group R-3m (No. 166), 24 atoms in the conventional cell
Cell: a = 7.707 Å, c = 7.724 Å
Tl ×3; neighbours 6 F at 2.94 Å
Sb ×3; neighbours 6 F at 1.88 Å
F ×18; neighbours 1 Sb at 1.88 Å, 1 Tl at 2.94 Å
Volume 132.5 Å³ per formula unit, formation energy -439 kcal/mol

TlSbF4
Space group P2_1/c (No. 14), 24 atoms in the conventional cell
Cell: a = 7.327 Å, b = 6.939 Å, c = 8.332 Å, β = 99.66 °
Tl ×4; neighbours 5 F at 2.63–2.98 Å
Sb ×4; neighbours 4 F at 1.95–2.17 Å
F ×4; neighbours 1 Sb at 2.17 Å, 1 Tl at 2.63 Å
F ×4; neighbours 1 Sb at 2.04 Å, 3 Tl at 2.76–2.98 Å
F ×4; neighbours 1 Sb at 1.96 Å
F ×4; neighbours 1 Sb at 1.95 Å, 1 Tl at 2.93 Å
Volume 104.4 Å³ per formula unit, formation energy -308 kcal/mol

TlSb3F18
Space group P-3 (No. 147), 44 atoms in the conventional cell
Cell: a = 9.324 Å, c = 8.509 Å
Tl ×2; neighbours 9 F at 2.18–2.54 Å
Sb ×6; neighbours 6 F at 1.84–1.97 Å
F ×6; neighbours 1 Sb at 1.97 Å, 1 Tl at 2.18 Å
F ×6; neighbours 1 Sb at 1.84 Å
F ×6; neighbours 1 Sb at 1.84 Å
F ×6; neighbours 1 Sb at 1.90 Å, 1 Tl at 2.54 Å
F ×6; neighbours 1 Sb at 1.84 Å
F ×6; neighbours 1 Sb at 1.96 Å, 1 Tl at 2.20 Å
Volume 320.3 Å³ per formula unit, formation energy -1157 kcal/mol